Crystal structure (computed, ±0.03 eV/atom)

### Mn3B2O6
Space group Pnnm (No. 58), 22 atoms in the conventional cell
Cell: a = 4.629 Å, b = 5.653 Å, c = 8.674 Å
Mn ×2 at 0.0000 0.0000 0.0000; neighbours 6 O at 2.16–2.21 Å
Mn ×4 at 0.5000 0.0000 0.6881; neighbours 6 O at 2.14–2.25 Å
B ×4 at 0.0396 0.2420 0.5000; neighbours 3 O at 1.37–1.39 Å
O ×4 at 0.2532 0.3201 0.0000; neighbours 1 B at 1.37 Å, 3 Mn at 2.16–2.25 Å
O ×8 at 0.3095 0.7882 0.1353; neighbours 1 B at 1.39 Å, 3 Mn at 2.14–2.22 Å
Volume 113.5 Å³ per formula unit, formation energy -2.427 eV/atom